Relaxed crystal structure (computed, machine-learned potential, ±0.7 kcal/mol per atom)

Mg6CuCrO8
Space group P4/mmm (No. 123), 16 atoms in the conventional cell
Cell: a = 4.175 Å, c = 8.504 Å
Mg ×1 at 0.0000 0.0000 0.5000
Mg ×1 at 0.5000 0.5000 0.5000
Mg ×4 at 0.5000 0.0000 0.7504
Cr ×1 at 0.5000 0.5000 0.0000
Cu ×1 at 0.0000 0.0000 0.0000
O ×2 at 0.0000 0.0000 0.7363
O ×2 at 0.5000 0.5000 0.7596
O ×2 at 0.5000 0.0000 0.0000
O ×2 at 0.5000 0.0000 0.5000
Volume 148.3 Å³ per formula unit, formation energy −983 kcal/mol